MgErSe3 polymorphs (computed, machine-learned potential, ±0.8 kcal/mol)

1) R-3, 126.5 Å³ per formula unit, relative energy 5.3 kcal/mol; a = 6.995 Å, c = 17.918 Å
   Er (0.333, 0.667, 0.013): 6 Se at 2.77–2.82 Å
   Mg (0.000, 0.000, 0.152): 6 Se at 2.63–2.80 Å
   Se (0.319, 0.009, 0.248): 2 Mg at 2.63–2.80 Å, 2 Er at 2.77–2.82 Å
2) P-1, 118.1 Å³ per formula unit, relative energy 0.0 kcal/mol; a = 5.846 Å, b = 7.044 Å, c = 7.126 Å, α = 112.0 °, β = 96.9 °, γ = 113.7 °
   Er (0.937, 0.151, 0.804): 7 Se at 2.82–3.34 Å
   Mg (0.329, 0.668, 0.500): 6 Se at 2.66–2.71 Å
   Se (0.311, 0.295, 0.196): 2 Mg at 2.66–2.69 Å, 2 Er at 2.86–2.88 Å
   Se (0.854, 0.401, 0.191): 2 Mg at 2.68–2.71 Å, 2 Er at 2.88 Å
   Se (0.332, 0.078, 0.649): 2 Mg at 2.67–2.71 Å, 3 Er at 2.82–3.34 Å

MgEu2S4 polymorphs (±1.1 kcal/mol)

a) Pca2_1, 154.5 Å³ per formula unit, relative energy 0.0 kcal/mol
   Eu: 6 to 7 S at 2.69–3.02 Å
   Mg: 6 S at 2.52–2.74 Å
   S: 1 to 2 Mg at 2.52–2.74 Å, 3 to 4 Eu at 2.69–3.02 Å

b) Fd-3m, 176.1 Å³ per formula unit, relative energy 4.8 kcal/mol
   Eu: 6 S at 2.76 Å
   Mg: 4 S at 2.49 Å
   S: 1 Mg at 2.49 Å, 3 Eu at 2.76 Å

c) Pnma, 176.8 Å³ per formula unit, relative energy 4.1 kcal/mol
   Eu: 6 S at 2.74–2.83 Å
   Mg: 4 S at 2.38–2.46 Å
   S: 1 Mg at 2.38–2.46 Å, 3 Eu at 2.74–2.83 Å

MgEu2Se4 polymorphs

A) Fd-3m, 199.4 Å³ per formula unit, relative energy 3.1 kcal/mol; a = 11.684 Å
   Eu: 6 Se at 2.88 Å
   Mg: 4 Se at 2.60 Å
   Se: 1 Mg at 2.60 Å, 3 Eu at 2.88 Å

B) Pnma, 200.5 Å³ per formula unit, relative energy 4.2 kcal/mol; a = 14.155 Å, b = 8.285 Å, c = 6.838 Å
   Eu: 6 Se at 2.86–2.94 Å
   Mg: 4 Se at 2.51–2.59 Å
   Se: 1 Mg at 2.51–2.59 Å, 3 Eu at 2.86–2.94 Å

C) I-42d, 162.9 Å³ per formula unit, relative energy 7.0 kcal/mol; a = 8.515 Å, c = 8.984 Å
   Eu: 8 Se at 2.84–3.19 Å
   Mg: 4 Se at 2.71 Å
   Se: 1 Mg at 2.71 Å, 4 Eu at 2.84–3.19 Å

D) Pca2_1, 175.6 Å³ per formula unit, relative energy 0.0 kcal/mol; a = 13.277 Å, b = 7.932 Å, c = 13.343 Å
   Eu: 6 to 7 Se at 2.81–3.14 Å
   Mg: 6 Se at 2.64–2.85 Å
   Se: 1 to 2 Mg at 2.64–2.85 Å, 3 to 4 Eu at 2.81–3.14 Å

E) Pnma, 187.2 Å³ per formula unit, relative energy 10.5 kcal/mol; a = 13.257 Å, b = 4.031 Å, c = 14.009 Å
   Eu: 6 Se at 2.79–2.98 Å
   Mg: 5 Se at 2.65–2.73 Å
   Se: 0 to 3 Mg at 2.65–2.73 Å, 2 to 4 Eu at 2.79–2.98 Å

MgEu2VO4 polymorphs (±7 meV/atom)

1) P4/mmm, 106.1 Å³ per formula unit, relative energy 0 meV/atom
   Eu: 8 O at 2.56–2.66 Å
   Mg: 4 O at 1.96 Å
   V: 4 O at 1.96 Å
   O: 2 Mg at 1.96 Å, 4 Eu at 2.56 Å
   O: 2 V at 1.96 Å, 4 Eu at 2.66 Å
2) Amm2, 130.6 Å³ per formula unit, relative energy 154 meV/atom
   Eu: 7 O at 2.30–2.75 Å
   Eu: 5 O at 2.63–2.67 Å
   Mg: 4 O at 2.02–2.11 Å
   V: 5 O at 1.94–1.96 Å
   O: 5 Eu at 2.30–2.63 Å
   O: 1 V at 1.94 Å, 5 Eu at 2.60–2.67 Å
   O: 2 V at 1.96 Å, 2 Mg at 2.11 Å, 2 Eu at 2.75 Å
   O: 2 V at 1.95 Å, 2 Mg at 2.02 Å